## Crystal structures (computed, ±1.2 kcal/mol per atom)

### MnH4P2O5
Space group P2_1/c (No. 14), 48 atoms in the conventional cell
Cell: a = 7.579 Å, b = 7.723 Å, c = 9.530 Å, β = 110.52 °
Mn ×4 at 0.7305 0.5720 0.5938; neighbours 6 O at 1.63–2.45 Å
P ×4 at 0.4962 0.7309 0.7911; neighbours 2 H at 1.39 Å, 2 O at 1.51–1.53 Å
P ×4 at 0.9199 0.9431 0.6564; neighbours 2 H at 1.39 Å, 2 O at 1.52 Å
H ×4 at 0.5584 0.5838 0.8797; neighbours 1 P at 1.40 Å
H ×4 at 0.3019 0.7130 0.7232; neighbours 1 P at 1.39 Å
H ×4 at 0.7988 0.0606 0.5571; neighbours 1 P at 1.40 Å
H ×4 at 0.8696 0.9428 0.7838; neighbours 1 P at 1.39 Å
O ×4 at 0.5283 0.8899 0.8927; neighbours 1 P at 1.53 Å, 2 Mn at 2.01–2.45 Å
O ×4 at 0.5861 0.7420 0.6732; neighbours 1 P at 1.51 Å, 1 Mn at 2.02 Å
O ×4 at 0.8893 0.7647 0.5843; neighbours 1 P at 1.52 Å, 1 Mn at 1.94 Å
O ×4 at 0.1194 0.0125 0.6961; neighbours 1 P at 1.52 Å, 1 Mn at 1.98 Å
O ×4 at 0.8052 0.3998 0.5333; neighbours 1 Mn at 1.63 Å
Volume 130.6 Å³ per formula unit, formation energy -332 kcal/mol

### MnHPO5
Space group P2_1 (No. 4), 16 atoms in the conventional cell
Cell: a = 4.765 Å, b = 6.972 Å, c = 5.667 Å, β = 104.96 °
Mn ×2 at 0.0115 0.4971 0.5352; neighbours 6 O at 2.03–2.47 Å
P ×2 at 0.4120 0.2718 0.2382; neighbours 4 O at 1.50–1.65 Å
H ×2 at 0.0394 0.1627 0.8932; neighbours 1 O at 0.99 Å
O ×2 at 0.8591 0.7379 0.2071; neighbours 1 H at 0.99 Å, 1 O at 1.45 Å, 2 Mn at 2.31–2.47 Å
O ×2 at 0.2669 0.4517 0.2933; neighbours 1 P at 1.50 Å, 1 Mn at 2.08 Å
O ×2 at 0.2652 0.7631 0.6382; neighbours 1 P at 1.52 Å, 2 Mn at 2.17–2.21 Å
O ×2 at 0.4286 0.2747 0.9508; neighbours 1 O at 1.45 Å, 1 P at 1.65 Å
O ×2 at 0.2446 0.0913 0.2529; neighbours 1 P at 1.50 Å, 1 Mn at 2.03 Å
Volume 91.0 Å³ per formula unit, formation energy -321 kcal/mol

### MnH2PO5
Space group C2/c (No. 15), 36 atoms in the conventional cell
Cell: a = 6.832 Å, b = 7.518 Å, c = 7.336 Å, β = 112.45 °
Mn ×4 at 0.2500 0.2500 0.0000; neighbours 6 O at 1.89–2.26 Å
P ×4 at 0.5000 0.0795 0.7500; neighbours 4 O at 1.52–1.54 Å
H ×8 at 0.9128 0.0251 0.7979; neighbours 1 O at 0.99 Å
O ×4 at 0.5000 0.3980 0.2500; neighbours 2 H at 0.99 Å, 2 Mn at 2.26 Å
O ×8 at 0.5362 0.1963 0.5958; neighbours 1 P at 1.52 Å, 1 Mn at 1.89 Å
O ×8 at 0.6978 0.9624 0.8467; neighbours 1 P at 1.54 Å, 1 Mn at 1.91 Å
Volume 87.1 Å³ per formula unit, formation energy -412 kcal/mol

### MnH8P2O10
Space group P2_1/c (No. 14), 42 atoms in the conventional cell
Cell: a = 5.313 Å, b = 10.136 Å, c = 8.694 Å, β = 123.51 °
Mn ×2 at 0.5000 0.0000 0.0000; neighbours 6 O at 2.16–2.22 Å
P ×4 at 0.4047 0.7142 0.1621; neighbours 4 O at 1.50–1.58 Å
H ×4 at 0.8958 0.0774 0.8281; neighbours 1 O at 0.99 Å
H ×4 at 0.6176 0.7183 0.0102; neighbours 1 O at 1.00 Å
H ×4 at 0.9066 0.9566 0.7240; neighbours 1 O at 0.98 Å
H ×4 at 0.0515 0.6124 0.9104; neighbours 1 O at 0.99 Å
O ×4 at 0.3658 0.8614 0.1346; neighbours 1 P at 1.51 Å, 1 Mn at 2.18 Å
O ×4 at 0.5200 0.6683 0.3547; neighbours 1 P at 1.50 Å, 1 Mn at 2.16 Å
O ×4 at 0.6317 0.6652 0.1112; neighbours 1 H at 1.00 Å, 1 P at 1.58 Å
O ×4 at 0.0978 0.6413 0.0316; neighbours 1 H at 0.99 Å, 1 P at 1.57 Å
O ×4 at 0.0173 0.0375 0.7861; neighbours 2 H at 0.98 Å, 1 Mn at 2.22 Å
Volume 195.2 Å³ per formula unit, formation energy -836 kcal/mol

## Crystal structure (±0.05 eV per atom)

### Mn7H4P6O24
Space group P-1 (No. 2), 41 atoms in the conventional cell
Cell: a = 6.527 Å, b = 8.053 Å, c = 9.781 Å, α = 104.55 °, β = 109.39 °, γ = 101.27 °
Mn ×1 at 0.0000 0.0000 0.0000; neighbours 6 O at 2.15–2.28 Å
Mn ×2 at 0.0374 0.7144 0.5112; neighbours 6 O at 2.10–2.22 Å
Mn ×2 at 0.2825 0.8164 0.2849; neighbours 5 O at 2.10–2.22 Å
Mn ×2 at 0.3793 0.4555 0.1056; neighbours 6 O at 2.12–2.27 Å
P ×2 at 0.2297 0.1436 0.7806; neighbours 4 O at 1.52–1.59 Å
P ×2 at 0.5929 0.7718 0.6168; neighbours 4 O at 1.51–1.60 Å
P ×2 at 0.0846 0.5820 0.8244; neighbours 4 O at 1.53 Å
H ×2 at 0.5816 0.4993 0.4001; neighbours 1 O at 1.00 Å
H ×2 at 0.1855 0.8790 0.8075; neighbours 1 O at 1.02 Å
O ×2 at 0.2987 0.5367 0.9080; neighbours 1 P at 1.53 Å, 2 Mn at 2.13 Å
O ×2 at 0.1251 0.5387 0.1692; neighbours 1 P at 1.55 Å, 2 Mn at 2.10–2.12 Å
O ×2 at 0.0218 0.1656 0.6653; neighbours 1 P at 1.52 Å, 2 Mn at 2.15–2.22 Å
O ×2 at 0.5495 0.7570 0.2223; neighbours 1 P at 1.52 Å, 2 Mn at 2.13–2.27 Å
O ×2 at 0.1074 0.7802 0.9010; neighbours 1 P at 1.54 Å, 1 Mn at 2.15 Å
O ×2 at 0.4898 0.3790 0.3174; neighbours 1 H at 1.00 Å, 1 P at 1.60 Å, 1 Mn at 2.24 Å
O ×2 at 0.7186 0.6987 0.5231; neighbours 1 P at 1.51 Å, 1 Mn at 2.10 Å
O ×2 at 0.2663 0.0609 0.2410; neighbours 1 P at 1.52 Å, 2 Mn at 2.13–2.28 Å
O ×2 at 0.6181 0.1974 0.4883; neighbours 1 P at 1.53 Å, 2 Mn at 2.13–2.22 Å
O ×2 at 0.0526 0.5459 0.6557; neighbours 1 P at 1.54 Å, 2 Mn at 2.14–2.18 Å
O ×2 at 0.2223 0.1862 0.9407; neighbours 1 P at 1.54 Å, 2 Mn at 2.15–2.20 Å
O ×2 at 0.7874 0.0635 0.2693; neighbours 1 H at 1.02 Å, 1 P at 1.59 Å, 1 Mn at 2.18 Å
Volume 446.9 Å³ per formula unit, formation energy −94.92 eV per formula unit